# Relaxed crystal structures (computed, machine-learned potential, ±3 kJ/mol per atom)

### NiP2O7
Space group P-1 (No. 2), 20 atoms in the conventional cell
Cell: a = 5.999 Å, b = 6.547 Å, c = 6.560 Å, α = 89.39 °, β = 67.07 °, γ = 84.51 °
Ni ×2 at 0.0941 0.6364 0.7885; neighbours 6 O at 1.83–2.13 Å
P ×2 at 0.3391 0.3939 0.3481; neighbours 4 O at 1.51–1.58 Å
P ×2 at 0.2066 0.1408 0.7564; neighbours 4 O at 1.48–1.57 Å
O ×2 at 0.3973 0.5947 0.8019; neighbours 1 P at 1.51 Å, 1 Ni at 1.85 Å
O ×2 at 0.5927 0.9296 0.1575; neighbours 1 P at 1.55 Å
O ×2 at 0.9017 0.0532 0.2464; neighbours 1 P at 1.48 Å, 1 Ni at 2.04 Å
O ×2 at 0.3331 0.2137 0.5128; neighbours 2 P at 1.57–1.58 Å
O ×2 at 0.2189 0.3344 0.1963; neighbours 1 P at 1.51 Å, 1 Ni at 1.83 Å
O ×2 at 0.0432 0.3275 0.8867; neighbours 1 P at 1.53 Å, 2 Ni at 1.97–2.13 Å
O ×2 at 0.2181 0.5902 0.4849; neighbours 1 P at 1.52 Å, 1 Ni at 1.85 Å
Volume 118.0 Å³ per formula unit, formation energy -1684 kJ/mol

### Ni3P2O8
Space group P2_1/c (No. 14), 156 atoms in the conventional cell
Cell: a = 8.446 Å, b = 9.758 Å, c = 20.981 Å, β = 105.97 °
Ni ×4 at 0.8956 0.5757 0.4351; neighbours 5 O at 1.98–2.11 Å
Ni ×4 at 0.7845 0.0996 0.3975; neighbours 5 O at 2.02–2.12 Å
Ni ×4 at 0.5186 0.2889 0.0372; neighbours 5 O at 1.90–2.02 Å
Ni ×4 at 0.4652 0.8774 0.0877; neighbours 5 O at 1.97–2.11 Å
Ni ×4 at 0.5828 0.9367 0.2781; neighbours 5 O at 1.97–2.07 Å
Ni ×4 at 0.2177 0.3629 0.7488; neighbours 5 O at 1.96–2.09 Å
Ni ×4 at 0.1928 0.8059 0.8048; neighbours 6 O at 2.00–2.17 Å
Ni ×4 at 0.1061 0.2077 0.8572; neighbours 6 O at 2.06–2.21 Å
Ni ×4 at 0.1418 0.6314 0.9278; neighbours 5 O at 1.98–2.15 Å
P ×4 at 0.7760 0.3626 0.3199; neighbours 4 O at 1.52–1.54 Å
P ×4 at 0.8671 0.8473 0.5021; neighbours 4 O at 1.49–1.56 Å
P ×4 at 0.5736 0.5735 0.1055; neighbours 4 O at 1.53 Å
P ×4 at 0.4710 0.1519 0.1635; neighbours 4 O at 1.52–1.55 Å
P ×4 at 0.2516 0.9529 0.9442; neighbours 4 O at 1.52–1.54 Å
P ×4 at 0.0604 0.0601 0.7172; neighbours 4 O at 1.53 Å
O ×4 at 0.8220 0.9811 0.3239; neighbours 1 P at 1.54 Å, 2 Ni at 2.02 Å
O ×4 at 0.8356 0.0019 0.4871; neighbours 1 P at 1.55 Å, 2 Ni at 2.04–2.15 Å
O ×4 at 0.6679 0.4551 0.2659; neighbours 1 P at 1.54 Å, 2 Ni at 2.07 Å
O ×4 at 0.5660 0.2564 0.1347; neighbours 1 P at 1.52 Å, 2 Ni at 2.00–2.17 Å
O ×4 at 0.6094 0.0661 0.2095; neighbours 1 P at 1.54 Å, 2 Ni at 1.97–2.17 Å
O ×4 at 0.6735 0.2885 0.3600; neighbours 1 P at 1.54 Å, 2 Ni at 2.01–2.12 Å
O ×4 at 0.4768 0.6811 0.0566; neighbours 1 P at 1.54 Å, 2 Ni at 2.00–2.03 Å
O ×4 at 0.6307 0.7300 0.2971; neighbours 1 P at 1.55 Å, 2 Ni at 2.02–2.07 Å
O ×4 at 0.7132 0.7658 0.4943; neighbours 1 P at 1.49 Å, 1 Ni at 1.90 Å
O ×4 at 0.3632 0.5380 0.9325; neighbours 1 P at 1.53 Å, 2 Ni at 1.98–2.06 Å
O ×4 at 0.4089 0.8940 0.9903; neighbours 1 P at 1.52 Å, 2 Ni at 1.97–2.02 Å
O ×4 at 0.2797 0.3563 0.8460; neighbours 1 P at 1.53 Å, 2 Ni at 1.96–2.12 Å
O ×4 at 0.6401 0.5611 0.3903; neighbours 1 P at 1.54 Å, 2 Ni at 2.11 Å
O ×4 at 0.4465 0.5201 0.1397; neighbours 1 P at 1.54 Å, 2 Ni at 1.98–2.04 Å
O ×4 at 0.2927 0.0748 0.9050; neighbours 1 P at 1.54 Å, 2 Ni at 2.06 Å
O ×4 at 0.0813 0.5571 0.6337; neighbours 1 P at 1.54 Å, 2 Ni at 1.99–2.21 Å
O ×4 at 0.0449 0.2170 0.5470; neighbours 1 P at 1.56 Å, 2 Ni at 1.98–2.09 Å
O ×4 at 0.1376 0.7457 0.7103; neighbours 1 P at 1.52 Å, 2 Ni at 2.00–2.19 Å
O ×4 at 0.1525 0.1673 0.7678; neighbours 1 P at 1.54 Å, 2 Ni at 2.06 Å
O ×4 at 0.1699 0.8364 0.8967; neighbours 1 P at 1.54 Å, 2 Ni at 2.01–2.14 Å
O ×4 at 0.9768 0.8303 0.5747; neighbours 1 P at 1.56 Å, 2 Ni at 2.06–2.12 Å
O ×4 at 0.0920 0.6259 0.8299; neighbours 1 P at 1.53 Å, 2 Ni at 1.98–2.08 Å
O ×4 at 0.0082 0.9422 0.7559; neighbours 1 P at 1.54 Å, 2 Ni at 2.04–2.09 Å
O ×4 at 0.8705 0.4874 0.5165; neighbours 1 P at 1.52 Å, 2 Ni at 1.98–2.05 Å
Volume 138.5 Å³ per formula unit, formation energy -2477 kJ/mol

### NiP4O11
Space group P-1 (No. 2), 64 atoms in the conventional cell
Cell: a = 9.020 Å, b = 9.055 Å, c = 10.522 Å, α = 108.93 °, β = 108.01 °, γ = 91.11 °
Ni ×2 at 0.7564 0.7834 0.0189; neighbours 6 O at 1.97–2.14 Å
Ni ×2 at 0.2710 0.7275 0.4963; neighbours 6 O at 2.01–2.17 Å
P ×2 at 0.9426 0.5911 0.2262; neighbours 4 O at 1.47–1.62 Å
P ×2 at 0.7613 0.9168 0.5540; neighbours 4 O at 1.45–1.58 Å
P ×2 at 0.9353 0.2490 0.0723; neighbours 4 O at 1.46–1.57 Å
P ×2 at 0.4079 0.7727 0.0863; neighbours 4 O at 1.45–1.58 Å
P ×2 at 0.7403 0.5721 0.3884; neighbours 4 O at 1.46–1.59 Å
P ×2 at 0.5906 0.9013 0.7569; neighbours 4 O at 1.47–1.63 Å
P ×2 at 0.9147 0.1099 0.2870; neighbours 4 O at 1.46–1.62 Å
P ×2 at 0.4089 0.5487 0.2446; neighbours 4 O at 1.47–1.62 Å
O ×2 at 0.9985 0.8257 0.0394; neighbours 1 P at 1.46 Å, 1 Ni at 2.14 Å
O ×2 at 0.7892 0.9824 0.1881; neighbours 1 P at 1.46 Å, 1 Ni at 2.02 Å
O ×2 at 0.9358 0.9709 0.6504; neighbours 2 P at 1.55–1.61 Å
O ×2 at 0.8124 0.6476 0.1381; neighbours 1 P at 1.47 Å, 1 Ni at 1.99 Å
O ×2 at 0.9796 0.4298 0.1277; neighbours 2 P at 1.55–1.60 Å
O ×2 at 0.5314 0.7601 0.0237; neighbours 1 P at 1.45 Å, 1 Ni at 2.05 Å
O ×2 at 0.7617 0.7582 0.4334; neighbours 2 P at 1.58 Å
O ×2 at 0.4313 0.9158 0.2253; neighbours 2 P at 1.56–1.63 Å
O ×2 at 0.8735 0.5234 0.3244; neighbours 2 P at 1.56–1.62 Å
O ×2 at 0.6774 0.8604 0.6403; neighbours 2 P at 1.54–1.60 Å
O ×2 at 0.9901 0.1957 0.2033; neighbours 2 P at 1.55–1.62 Å
O ×2 at 0.7511 0.2234 0.0291; neighbours 2 P at 1.57 Å
O ×2 at 0.7038 0.9115 0.8949; neighbours 1 P at 1.47 Å, 1 Ni at 1.97 Å
O ×2 at 0.5881 0.5185 0.2541; neighbours 2 P at 1.56–1.62 Å
O ×2 at 0.3678 0.6296 0.1244; neighbours 2 P at 1.54–1.61 Å
O ×2 at 0.3058 0.9645 0.5037; neighbours 1 P at 1.45 Å, 1 Ni at 2.13 Å
O ×2 at 0.7449 0.5112 0.5017; neighbours 1 P at 1.46 Å, 1 Ni at 2.17 Å
O ×2 at 0.8922 0.2361 0.4067; neighbours 1 P at 1.47 Å, 1 Ni at 2.01 Å
O ×2 at 0.4201 0.6646 0.3844; neighbours 1 P at 1.48 Å, 1 Ni at 2.02 Å
O ×2 at 0.4393 0.7987 0.6907; neighbours 1 P at 1.47 Å, 1 Ni at 2.02 Å
O ×2 at 0.9048 0.3116 0.6885; neighbours 1 P at 1.47 Å, 1 Ni at 2.01 Å
O ×2 at 0.6960 0.6012 0.8235; neighbours 1 P at 1.47 Å, 1 Ni at 2.08 Å
Volume 191.5 Å³ per formula unit, formation energy -3477 kJ/mol

### NiP4O12
Space group C2/c (No. 15), 68 atoms in the conventional cell
Cell: a = 12.286 Å, b = 7.539 Å, c = 9.993 Å, β = 116.53 °
Ni ×4 at 0.7500 0.2500 0.0000; neighbours 6 O at 1.86–2.04 Å
P ×8 at 0.4878 0.2529 0.4852; neighbours 4 O at 1.50–1.60 Å
P ×8 at 0.3185 0.0150 0.8147; neighbours 4 O at 1.46–1.60 Å
O ×8 at 0.4324 0.1127 0.3516; neighbours 2 P at 1.60 Å
O ×8 at 0.2353 0.4337 0.3431; neighbours 1 P at 1.46 Å, 1 Ni at 2.04 Å
O ×8 at 0.4200 0.2379 0.5775; neighbours 1 P at 1.50 Å, 1 Ni at 1.88 Å
O ×8 at 0.2677 0.5683 0.1348; neighbours 1 P at 1.50 Å, 1 Ni at 1.86 Å
O ×8 at 0.1213 0.3160 0.0807; neighbours 2 P at 1.57–1.60 Å
O ×8 at 0.9934 0.0761 0.9097; neighbours 1 P at 1.51 Å
Volume 207.0 Å³ per formula unit, formation energy -3225 kJ/mol

# Relaxed crystal structures (±0.03 eV per atom)

### Ni3P3O11
Space group P2_1/c (No. 14), 68 atoms in the conventional cell
Cell: a = 9.599 Å, b = 9.305 Å, c = 9.985 Å, β = 120.46 °
Ni ×4 at 0.4150 0.1225 0.7348
Ni ×4 at 0.2289 0.3674 0.8734
Ni ×4 at 0.5973 0.1356 0.1014
P ×4 at 0.7327 0.5820 0.4214
P ×4 at 0.6167 0.3294 0.9348
P ×4 at 0.9032 0.9433 0.2513
O ×4 at 0.7423 0.4997 0.7396
O ×4 at 0.2566 0.7466 0.9141
O ×4 at 0.9542 0.5276 0.1382
O ×4 at 0.4623 0.2411 0.4324
O ×4 at 0.7267 0.7442 0.4356
O ×4 at 0.6024 0.2337 0.2865
O ×4 at 0.2567 0.0286 0.2126
O ×4 at 0.5740 0.9857 0.9135
O ×4 at 0.9047 0.7151 0.7724
O ×4 at 0.1256 0.0234 0.9212
O ×4 at 0.6201 0.0093 0.4419
Volume 192.2 Å³ per formula unit, formation energy -33.79 eV per formula unit

### NiP3O9
Space group Pccn (No. 56), 52 atoms in the conventional cell
Cell: a = 6.292 Å, b = 10.358 Å, c = 9.324 Å
Ni ×4 at 0.0000 0.0000 0.0000
P ×4 at 0.7500 0.7500 0.0741
P ×8 at 0.3639 0.8678 0.2127
O ×8 at 0.1500 0.1515 0.0212
O ×8 at 0.2424 0.6005 0.0764
O ×8 at 0.6125 0.4779 0.1839
O ×8 at 0.5917 0.8095 0.1844
O ×4 at 0.7500 0.2500 0.2079
Volume 151.9 Å³ per formula unit, formation energy -27.37 eV per formula unit

### NiP2O6
Space group C2/c (No. 15), 72 atoms in the conventional cell
Cell: a = 11.548 Å, b = 8.191 Å, c = 9.823 Å, β = 118.47 °
Ni ×4 at 0.0000 0.4427 0.7500
Ni ×4 at 0.7500 0.7500 0.0000
P ×8 at 0.4885 0.7388 0.0225
P ×8 at 0.3026 0.5075 0.8016
O ×8 at 0.0342 0.6174 0.9057
O ×8 at 0.0484 0.2571 0.9164
O ×8 at 0.2001 0.4138 0.8221
O ×8 at 0.4261 0.6080 0.3481
O ×8 at 0.8526 0.8551 0.4316
O ×8 at 0.7650 0.9253 0.1482
Volume 102.1 Å³ per formula unit, formation energy -20.25 eV per formula unit

### Ni3P2O8
Space group P2_1/c (No. 14), 52 atoms in the conventional cell
Cell: a = 8.586 Å, b = 10.868 Å, c = 6.063 Å, β = 100.33 °
Ni ×4 at 0.4192 0.6154 0.3842
Ni ×4 at 0.2229 0.9098 0.3407
Ni ×4 at 0.1419 0.3060 0.3807
P ×4 at 0.4096 0.3666 0.1104
P ×4 at 0.1012 0.5868 0.3096
O ×4 at 0.4345 0.7980 0.4036
O ×4 at 0.4301 0.4362 0.3360
O ×4 at 0.3593 0.0547 0.4056
O ×4 at 0.2781 0.2730 0.1318
O ×4 at 0.2269 0.9216 0.0249
O ×4 at 0.2035 0.6321 0.1424
O ×4 at 0.0239 0.4603 0.2483
O ×4 at 0.0223 0.1840 0.1616
Volume 139.2 Å³ per formula unit, formation energy -25.89 eV per formula unit